## Crystal structures (computed, machine-learned potential, ±1.2 kcal/mol per atom)

ReTeSCl4
Space group I-4 (No. 82), 56 atoms in the conventional cell
Cell: a = 10.752 Å, c = 12.919 Å
Re ×8; neighbours 3 S at 2.31 Å, 2 Cl at 2.44 Å, 3 Re at 2.70–2.74 Å, 1 Te at 2.73 Å
Te ×8; neighbours 3 Cl at 2.33–2.85 Å, 1 Re at 2.73 Å
S ×8; neighbours 3 Re at 2.31 Å
Cl ×8; neighbours 1 Te at 2.34 Å
Cl ×8; neighbours 1 Re at 2.44 Å, 1 Te at 2.85 Å
Cl ×8; neighbours 1 Re at 2.44 Å
Cl ×8; neighbours 1 Te at 2.33 Å
Volume 186.7 Å³ per formula unit, formation energy -114 kcal/mol

Lu2IrRh
Space group Fm-3m (No. 225), 16 atoms in the conventional cell
Cell: a = 6.640 Å
Lu ×8; neighbours 4 Ir at 2.88 Å, 4 Rh at 2.88 Å, 6 Lu at 3.32 Å
Ir ×4; neighbours 8 Lu at 2.88 Å, 6 Rh at 3.32 Å
Rh ×4; neighbours 8 Lu at 2.88 Å, 6 Ir at 3.32 Å
Volume 73.2 Å³ per formula unit, formation energy -90 kcal/mol

Mg6TiCu
Space group Amm2 (No. 38), 16 atoms in the conventional cell
Cell: a = 4.823 Å, b = 6.023 Å, c = 10.938 Å
Mg ×4; neighbours 2 Cu at 2.95–3.29 Å, 8 Mg at 2.98–3.09 Å, 2 Ti at 3.10–3.14 Å
Mg ×4; neighbours 8 Mg at 2.94–3.30 Å, 2 Cu at 2.96 Å, 2 Ti at 3.01 Å
Mg ×2; neighbours 10 Mg at 2.94–3.30 Å, 2 Cu at 2.96 Å
Mg ×2; neighbours 2 Ti at 2.93 Å, 10 Mg at 3.02–3.18 Å
Ti ×2; neighbours 10 Mg at 2.93–3.14 Å, 2 Cu at 3.02 Å
Cu ×2; neighbours 10 Mg at 2.95–3.29 Å, 2 Ti at 3.02 Å
Volume 158.9 Å³ per formula unit, formation energy 24 kcal/mol

Ca3AlAs3
Space group Pnma (No. 62), 28 atoms in the conventional cell
Cell: a = 12.144 Å, b = 4.179 Å, c = 13.373 Å
Ca ×4; neighbours 6 As at 2.94–3.34 Å, 3 Al at 3.60–3.71 Å, 8 Ca at 3.75–4.19 Å
Ca ×4; neighbours 5 As at 2.89–3.02 Å, 2 Al at 3.13 Å, 7 Ca at 3.46–4.18 Å
Ca ×4; neighbours 6 As at 2.95–3.30 Å, 7 Ca at 3.46–4.18 Å, 2 Al at 3.65 Å
Al ×4; neighbours 4 As at 2.49–2.53 Å, 7 Ca at 3.13–3.71 Å
As ×4; neighbours 2 Al at 2.53 Å, 5 Ca at 2.93–3.30 Å
As ×4; neighbours 1 Al at 2.50 Å, 6 Ca at 2.89–3.34 Å
As ×4; neighbours 1 Al at 2.49 Å, 6 Ca at 2.94–3.09 Å
Volume 169.7 Å³ per formula unit, formation energy -196 kcal/mol

AgBa4InS6
Space group P2_1/c (No. 14), 48 atoms in the conventional cell
Cell: a = 8.674 Å, b = 8.833 Å, c = 17.681 Å, β = 104.15 °
Ba ×4; neighbours 7 S at 3.11–3.35 Å
Ba ×4; neighbours 7 S at 3.11–3.34 Å
Ba ×4; neighbours 7 S at 3.08–3.35 Å
Ba ×4; neighbours 7 S at 3.03–3.41 Å
In ×4; neighbours 4 S at 2.45 Å
Ag ×4; neighbours 4 S at 2.55–2.66 Å
S ×4; neighbours 1 In at 2.45 Å, 1 Ag at 2.63 Å, 4 Ba at 3.22–3.41 Å
S ×4; neighbours 1 In at 2.46 Å, 5 Ba at 3.24–3.28 Å
S ×4; neighbours 1 In at 2.45 Å, 5 Ba at 3.10–3.35 Å
S ×4; neighbours 1 In at 2.46 Å, 1 Ag at 2.66 Å, 4 Ba at 3.19–3.35 Å
S ×4; neighbours 1 Ag at 2.57 Å, 5 Ba at 3.11–3.13 Å
S ×4; neighbours 1 Ag at 2.55 Å, 5 Ba at 3.03–3.23 Å
Volume 328.4 Å³ per formula unit, formation energy -516 kcal/mol

TiV4Si3
Space group I4/mcm (No. 140), 32 atoms in the conventional cell
Cell: a = 9.499 Å, c = 4.747 Å
Ti ×4; neighbours 2 Ti at 2.37 Å, 4 Si at 2.56 Å, 8 V at 2.98 Å
V ×16; neighbours 6 Si at 2.50–2.75 Å, 7 V at 2.75–3.13 Å, 2 Ti at 2.98 Å
Si ×8; neighbours 8 V at 2.50–2.75 Å, 2 Ti at 2.56 Å
Si ×4; neighbours 2 Si at 2.37 Å, 8 V at 2.51 Å
Volume 107.1 Å³ per formula unit, formation energy -100 kcal/mol

Sc2CoPt
Space group Fm-3m (No. 225), 16 atoms in the conventional cell
Cell: a = 6.417 Å
Sc ×8; neighbours 4 Co at 2.78 Å, 4 Pt at 2.78 Å, 6 Sc at 3.21 Å
Co ×4; neighbours 8 Sc at 2.78 Å, 6 Pt at 3.21 Å
Pt ×4; neighbours 8 Sc at 2.78 Å, 6 Co at 3.21 Å
Volume 66.1 Å³ per formula unit, formation energy -75 kcal/mol

LiV3O8
Space group P1 (No. 1), 24 atoms in the conventional cell
Cell: a = 3.599 Å, b = 6.674 Å, c = 12.205 Å, α = 75.43 °, β = 89.92 °, γ = 89.96 °
Li ×1; neighbours 4 O at 1.95–2.10 Å
Li ×1; neighbours 4 O at 1.88–2.21 Å
V ×1; neighbours 6 O at 1.58–2.31 Å
V ×1; neighbours 5 O at 1.57–1.96 Å
V ×1; neighbours 6 O at 1.63–2.25 Å
V ×1; neighbours 6 O at 1.58–2.35 Å
V ×1; neighbours 5 O at 1.60–1.98 Å
V ×1; neighbours 6 O at 1.64–2.19 Å
O ×1; neighbours 3 V at 1.81–2.10 Å
O ×1; neighbours 2 V at 1.70–2.03 Å, 1 Li at 1.95 Å
O ×1; neighbours 3 V at 1.90–1.98 Å
O ×1; neighbours 1 V at 1.58 Å
O ×1; neighbours 2 V at 1.80–1.83 Å
O ×1; neighbours 4 V at 1.88–2.35 Å
O ×1; neighbours 1 V at 1.57 Å
O ×1; neighbours 1 V at 1.58 Å
O ×1; neighbours 1 V at 1.63 Å, 2 Li at 1.88–2.10 Å
O ×1; neighbours 1 V at 1.60 Å, 1 Li at 1.89 Å
O ×1; neighbours 4 V at 1.88–2.31 Å
O ×1; neighbours 2 V at 1.73–1.88 Å
O ×1; neighbours 1 V at 1.64 Å, 2 Li at 2.08–2.21 Å
O ×1; neighbours 3 V at 1.90–1.96 Å
O ×1; neighbours 2 V at 1.80–2.04 Å, 2 Li at 1.99–2.01 Å
O ×1; neighbours 3 V at 1.75–2.19 Å
Volume 141.9 Å³ per formula unit, formation energy -649 kcal/mol